Crystal structures (computed, ±0.05 eV/atom)

Ce3NiGa10
Space group Pmmm (No. 47), 14 atoms in the conventional cell
Cell: a = 4.240 Å, b = 4.254 Å, c = 15.199 Å
Ce ×1 at 0.0000 0.0000 0.5000; neighbours 12 Ga at 3.20–3.24 Å, 8 Ce at 4.24–4.38 Å
Ce ×2 at 0.0000 0.5000 0.2483; neighbours 14 Ga at 3.16–3.35 Å, 1 Ni at 3.77 Å, 6 Ce at 4.24–4.38 Å
Ga ×2 at 0.5000 0.0000 0.1838; neighbours 5 Ga at 2.41–2.61 Å, 4 Ce at 3.16 Å
Ga ×2 at 0.5000 0.0000 0.3421; neighbours 3 Ga at 2.41–2.43 Å, 6 Ce at 3.20–3.32 Å
Ga ×2 at 0.5000 0.5000 0.4192; neighbours 3 Ga at 2.43–2.46 Å, 6 Ce at 3.24–3.35 Å
Ga ×2 at 0.5000 0.5000 0.0848; neighbours 2 Ni at 2.48 Å, 7 Ga at 2.58–3.00 Å, 2 Ce at 3.27 Å
Ga ×2 at 0.0000 0.0000 0.0844; neighbours 2 Ni at 2.48 Å, 7 Ga at 2.57–3.00 Å, 2 Ce at 3.28 Å
Ni ×1 at 0.0000 0.5000 0.0000; neighbours 8 Ga at 2.48 Å, 2 Ce at 3.77 Å
Volume 274.2 Å³ per formula unit, formation energy -0.665 eV/atom

K4Nb15O24
Space group C2/m (No. 12), 86 atoms in the conventional cell
Cell: a = 16.406 Å, b = 8.128 Å, c = 9.284 Å, β = 116.25 °
K ×2 at 0.0000 0.0000 0.0000; neighbours 12 O at 2.82–2.93 Å
K ×2 at 0.0000 0.5000 0.0000; neighbours 12 O at 2.84–2.91 Å
K ×4 at 0.7471 0.0000 0.9961; neighbours 12 O at 2.82–2.96 Å
Nb ×8 at 0.5688 0.2578 0.7750; neighbours 5 O at 1.89–2.10 Å
Nb ×8 at 0.6245 0.2577 0.4999; neighbours 4 O at 1.97–2.11 Å, 1 Nb at 2.88 Å
Nb ×8 at 0.6883 0.2492 0.2533; neighbours 5 O at 2.03–2.10 Å, 2 Nb at 2.89 Å
Nb ×2 at 0.0000 0.5000 0.5000; neighbours 4 O at 2.03–2.12 Å
Nb ×4 at 0.7476 0.0000 0.5008; neighbours 4 O at 2.03–2.11 Å, 6 Nb at 2.88 Å
O ×8 at 0.6864 0.2542 0.7534; neighbours 3 Nb at 2.03–2.11 Å, 2 K at 2.89 Å
O ×8 at 0.5597 0.2537 0.2465; neighbours 3 Nb at 2.03–2.11 Å, 2 K at 2.87–2.91 Å
O ×8 at 0.6252 0.2419 0.0013; neighbours 2 Nb at 1.89–2.10 Å, 4 K at 2.82–2.96 Å
O ×4 at 0.5637 0.0000 0.7543; neighbours 3 Nb at 2.10–2.12 Å, 2 K at 2.85–2.90 Å
O ×4 at 0.6236 0.0000 0.5003; neighbours 4 Nb at 2.03–2.09 Å
O ×4 at 0.8115 0.0000 0.7537; neighbours 3 Nb at 2.04–2.11 Å, 2 K at 2.88–2.92 Å
O ×4 at 0.8758 0.0000 0.5004; neighbours 3 Nb at 1.97–2.10 Å
O ×4 at 0.6855 0.0000 0.2500; neighbours 3 Nb at 2.03–2.09 Å, 2 K at 2.90–2.95 Å
O ×4 at 0.9330 0.0000 0.2323; neighbours 2 Nb at 1.97 Å, 2 K at 2.82–2.86 Å
Volume 555.2 Å³ per formula unit, formation energy -2.456 eV/atom

Ba4BiIr3O12
Space group C2/m (No. 12), 40 atoms in the conventional cell
Cell: a = 10.198 Å, b = 5.871 Å, c = 10.650 Å, β = 112.11 °
Ba ×4 at 0.6297 0.5000 0.8885; neighbours 11 O at 2.69–3.11 Å
Ba ×4 at 0.7747 0.5000 0.3529; neighbours 12 O at 2.75–3.44 Å
Bi ×2 at 0.0000 0.0000 0.5000; neighbours 6 O at 2.26–2.29 Å
Ir ×2 at 0.5000 0.0000 0.0000; neighbours 6 O at 2.01–2.03 Å, 2 Ir at 2.54 Å
Ir ×4 at 0.5701 0.0000 0.2552; neighbours 6 O at 1.96–2.05 Å, 1 Ir at 2.54 Å
O ×4 at 0.3734 0.0000 0.1062; neighbours 2 Ir at 2.01–2.04 Å, 4 Ba at 2.69–3.15 Å
O ×4 at 0.2422 0.0000 0.6000; neighbours 1 Ir at 1.96 Å, 1 Bi at 2.29 Å, 3 Ba at 2.77–2.99 Å
O ×8 at 0.6188 0.7673 0.1360; neighbours 2 Ir at 2.03–2.05 Å, 4 Ba at 2.75–3.11 Å
O ×8 at 0.4940 0.7611 0.6532; neighbours 1 Ir at 1.96 Å, 1 Bi at 2.26 Å, 4 Ba at 2.77–3.44 Å
Volume 295.4 Å³ per formula unit, formation energy -1.853 eV/atom